Relaxed crystal structure (computed, machine-learned potential, ±0.05 eV/atom)

### Ta3Os2
Space group Cmm2 (No. 35), 60 atoms in the conventional cell
Cell: a = 13.910 Å, b = 13.919 Å, c = 5.042 Å
Ta ×4 at 0.0000 0.6027 0.4989
Ta ×4 at 0.8988 0.0000 0.0039
Ta ×8 at 0.1663 0.7043 0.4983
Ta ×8 at 0.7977 0.8325 0.9986
Ta ×4 at 0.6810 0.0000 0.2494
Ta ×4 at 0.0000 0.1811 0.2492
Ta ×4 at 0.3178 0.0000 0.7490
Os ×2 at 0.0000 0.0000 0.5173
Os ×2 at 0.0000 0.5000 0.0001
Os ×8 at 0.8388 0.0957 0.5003
Os ×8 at 0.9054 0.6645 0.9980
Os ×4 at 0.0000 0.8194 0.7506
Volume 81.3 Å³ per formula unit, formation energy -0.346 eV/atom